Relaxed crystal structure (calculated, ±0.03 eV/atom)

### MgMo2O4
Space group Pnma (No. 62), 28 atoms in the conventional cell
Cell: a = 9.591 Å, b = 2.773 Å, c = 10.380 Å
Mg ×4 at 0.7493 0.7500 0.3146; neighbours 7 O at 2.14–2.18 Å
Mo ×4 at 0.9203 0.2500 0.0759; neighbours 6 O at 2.02–2.26 Å, 4 Mo at 2.60–2.77 Å
Mo ×4 at 0.0408 0.7500 0.4007; neighbours 6 O at 2.05–2.17 Å, 4 Mo at 2.60–2.77 Å
O ×4 at 0.3797 0.2500 0.0845; neighbours 3 Mo at 2.05–2.08 Å, 2 Mg at 2.14 Å
O ×4 at 0.5503 0.2500 0.7182; neighbours 3 Mo at 2.04–2.09 Å, 1 Mg at 2.17 Å
O ×4 at 0.1307 0.2500 0.0711; neighbours 3 Mo at 2.02–2.12 Å, 2 Mg at 2.15 Å
O ×4 at 0.2976 0.7500 0.8416; neighbours 3 Mo at 2.17–2.26 Å, 2 Mg at 2.18 Å
Volume 69.0 Å³ per formula unit, formation energy −2.133 eV/atom

---

Relaxed crystal structures (±0.7 kcal/mol per atom)

### MgMo2O6
Space group Pmn2_1 (No. 31), 18 atoms in the conventional cell
Cell: a = 7.391 Å, b = 5.342 Å, c = 5.097 Å
Mg ×2 at 0.0000 0.1888 0.4781
Mo ×4 at 0.7509 0.7445 0.4987
O ×4 at 0.1862 0.4387 0.3183
O ×4 at 0.8016 0.9649 0.2093
O ×2 at 0.0000 0.2747 0.8669
O ×2 at 0.0000 0.7825 0.5913
Volume 100.6 Å³ per formula unit, formation energy -447 kcal/mol

### MgMo2O7
Space group P2_1/c (No. 14), 40 atoms in the conventional cell
Cell: a = 8.122 Å, b = 5.696 Å, c = 14.973 Å, β = 115.29 °
Mg ×4 at 0.0144 0.1264 0.9106
Mo ×4 at 0.2925 0.3667 0.1280
Mo ×4 at 0.2467 0.6254 0.8642
O ×4 at 0.6428 0.6735 0.7492
O ×4 at 0.8605 0.8664 0.9342
O ×4 at 0.8226 0.3689 0.9032
O ×4 at 0.1937 0.1097 0.4223
O ×4 at 0.1094 0.8871 0.2390
O ×4 at 0.4930 0.6246 0.8918
O ×4 at 0.8016 0.1192 0.0899
Volume 156.6 Å³ per formula unit, formation energy -513 kcal/mol

### MgMo4O8
Space group Cm (No. 8), 26 atoms in the conventional cell
Cell: a = 14.645 Å, b = 2.796 Å, c = 9.929 Å, β = 131.59 °
Mg ×2 at 0.3566 0.0000 0.8616
Mo ×2 at 0.1654 0.5000 0.8712
Mo ×2 at 0.1442 0.0000 0.4967
Mo ×2 at 0.8537 0.0000 0.5107
Mo ×2 at 0.8323 0.5000 0.1480
O ×2 at 0.8427 0.0000 0.3110
O ×2 at 0.9783 0.5000 0.6770
O ×2 at 0.0178 0.5000 0.3435
O ×2 at 0.1622 0.0000 0.7107
O ×2 at 0.1463 0.0000 0.9993
O ×2 at 0.3057 0.5000 0.6772
O ×2 at 0.8554 0.0000 0.0090
O ×2 at 0.7175 0.5000 0.3935
Volume 152.0 Å³ per formula unit, formation energy -580 kcal/mol

### MgMo3O7
Space group Pmmn (No. 59), 22 atoms in the conventional cell, origin choice 2
Cell: a = 5.449 Å, b = 9.978 Å, c = 5.275 Å
Mg ×2 at 0.2500 0.7500 0.7739
Mo ×4 at 0.7500 0.4678 0.6590
Mo ×2 at 0.7500 0.7500 0.4141
O ×8 at 0.0035 0.3800 0.4170
O ×2 at 0.7500 0.7500 0.0955
O ×4 at 0.7500 0.1011 0.9558
Volume 143.4 Å³ per formula unit, formation energy -464 kcal/mol

### MgMo4O8
Space group C2/m (No. 12), 26 atoms in the conventional cell
Cell: a = 14.522 Å, b = 2.864 Å, c = 10.165 Å, β = 133.50 °
Mg ×2 at 0.0000 0.0000 0.0000
Mo ×4 at 0.1860 0.5000 0.3614
Mo ×4 at 0.8349 0.0000 0.0370
O ×4 at 0.9565 0.0000 0.7727
O ×4 at 0.1337 0.5000 0.0898
O ×4 at 0.3120 0.0000 0.4363
O ×4 at 0.8532 0.5000 0.1926
Volume 153.3 Å³ per formula unit, formation energy -575 kcal/mol

### MgMo2O5
Space group Pm (No. 6), 16 atoms in the conventional cell
Cell: a = 5.207 Å, b = 2.902 Å, c = 11.753 Å, β = 92.74 °
Mg ×1 at 0.8825 0.0000 0.2550
Mg ×1 at 0.1339 0.5000 0.7332
Mo ×1 at 0.3821 0.5000 0.1071
Mo ×1 at 0.6169 0.0000 0.8945
Mo ×1 at 0.5697 0.0000 0.5839
Mo ×1 at 0.4443 0.5000 0.4100
O ×1 at 0.3987 0.0000 0.7534
O ×1 at 0.6034 0.5000 0.2467
O ×1 at 0.6659 0.0000 0.0554
O ×1 at 0.3472 0.5000 0.9392
O ×1 at 0.7210 0.0000 0.4256
O ×1 at 0.2935 0.5000 0.5708
O ×1 at 0.2083 0.0000 0.3568
O ×1 at 0.8095 0.5000 0.6361
O ×1 at 0.8545 0.5000 0.8527
O ×1 at 0.0758 0.5000 0.1632
Volume 88.7 Å³ per formula unit, formation energy -382 kcal/mol

### MgMo4O10
Space group Pm (No. 6), 15 atoms in the conventional cell
Cell: a = 4.005 Å, b = 3.795 Å, c = 12.110 Å, β = 92.33 °
Mg ×1 at 0.2730 0.0000 0.0001
Mo ×1 at 0.0779 0.5000 0.1768
Mo ×1 at 0.4912 0.5000 0.3398
Mo ×1 at 0.5176 0.5000 0.6502
Mo ×1 at 0.0388 0.5000 0.8299
O ×1 at 0.5738 0.5000 0.1732
O ×1 at 0.9918 0.5000 0.3328
O ×1 at 0.0163 0.5000 0.6627
O ×1 at 0.5424 0.5000 0.8327
O ×1 at 0.0485 0.0000 0.8409
O ×1 at 0.5187 0.0000 0.6637
O ×1 at 0.4965 0.0000 0.3404
O ×1 at 0.4935 0.5000 0.5033
O ×1 at 0.1222 0.5000 0.0015
O ×1 at 0.0745 0.0000 0.1520
Volume 183.9 Å³ per formula unit, formation energy -681 kcal/mol

### MgMo2O4
Space group Cmcm (No. 63), 28 atoms in the conventional cell
Cell: a = 2.778 Å, b = 9.572 Å, c = 10.288 Å
Mg ×4 at 0.5000 0.0848 0.7500
Mo ×8 at 0.0000 0.8425 0.5629
O ×8 at 0.0000 0.1982 0.8682
O ×4 at 0.5000 0.0000 0.0000
O ×4 at 0.0000 0.0670 0.2500
Volume 68.4 Å³ per formula unit, formation energy -346 kcal/mol